# Relaxed crystal structure (calculated, ±0.03 eV per atom)

### CoFe2O4
Space group Fd-3m (No. 227), 56 atoms in the conventional cell, origin choice 2
Cell: a = 8.391 Å
Fe ×16 at 0.2500 0.7500 0.5000; neighbours 6 O at 2.02 Å
Co ×8 at 0.1250 0.6250 0.1250; neighbours 4 O at 1.97 Å
O ×32 at 0.0102 0.5102 0.7398; neighbours 1 Co at 1.97 Å, 3 Fe at 2.02 Å
Volume 73.9 Å³ per formula unit, formation energy -11.24 eV per formula unit